Relaxed crystal structures (calculated, from a machine-learned potential, ±0.03 eV per atom)

Na17Mo60S76
Space group Pm (No. 6), 153 atoms in the conventional cell
Cell: a = 9.437 Å, b = 37.820 Å, c = 9.563 Å, β = 119.49 °
Na: neighbours 5 to 7 S at 2.54–3.52 Å
Mo: neighbours 4 to 5 S at 2.37–2.60 Å, 4 to 6 Mo at 2.59–2.78 Å
S: neighbours 3 to 4 Mo at 2.37–2.60 Å, 0 to 3 Na at 2.54–3.52 Å
Volume 2971.0 Å³ per formula unit, formation energy -130.15 eV per formula unit

Zn2TiTa2O8
Space group C2/c (No. 15), 52 atoms in the conventional cell
Cell: a = 19.145 Å, b = 5.903 Å, c = 5.224 Å, β = 90.26 °
Ta ×8 at 0.6167 0.3430 0.2582
Ti ×4 at 0.5000 0.8594 0.2500
Zn ×8 at 0.7802 0.3468 0.2358
O ×8 at 0.5707 0.3858 0.9233
O ×8 at 0.5605 0.1271 0.4052
O ×8 at 0.6803 0.3999 0.5604
O ×8 at 0.6935 0.8541 0.6329
Volume 147.6 Å³ per formula unit, formation energy -33.97 eV per formula unit